EPd (Pm-3m), E = Dy, Er, Tm and Lu (calculated, ±1.2 kcal/mol per atom)

| compound | a (Å) | volume per formula unit (Å³) | E–Pd distance (Å) | formation energy from the elements (kcal/mol) |
| --- | --- | --- | --- | --- |
| DyPd | 3.461 | 41.5 | 3.00 | −42 |
| ErPd | 3.434 | 40.5 | 2.97 | −44 |
| TmPd | 3.423 | 40.1 | 2.96 | −44 |
| LuPd | 3.399 | 39.3 | 2.94 | −44 |


LPd2In (Fm-3m), L = Pr, Nd, Gd, Tb, Dy, Er and Tm

| compound | a (Å) | volume per formula unit (Å³) | L–Pd distance (Å) | formation energy (kcal/mol) |
| --- | --- | --- | --- | --- |
| PrPd2In | 6.827 | 79.5 | 2.96 | -76 |
| NdPd2In | 6.801 | 78.6 | 2.94 | -77 |
| GdPd2In | 6.722 | 75.9 | 2.91 | -81 |
| TbPd2In | 6.697 | 75.1 | 2.90 | -83 |
| DyPd2In | 6.675 | 74.4 | 2.89 | -85 |
| ErPd2In | 6.642 | 73.3 | 2.88 | -87 |
| TmPd2In | 6.629 | 72.8 | 2.87 | -88 |


LPdP (Pnma), L = Tb, Dy, Ho, Er, Tm, Yb and Lu

{"compound": "TbPdP", "a (Å)": "6.879", "b (Å)": "4.002", "c (Å)": "7.713", "formation energy (kcal/mol)": "-95"}
{"compound": "DyPdP", "a (Å)": "6.843", "b (Å)": "3.983", "c (Å)": "7.696", "formation energy (kcal/mol)": "-95"}
{"compound": "HoPdP", "a (Å)": "6.816", "b (Å)": "3.966", "c (Å)": "7.685", "formation energy (kcal/mol)": "-96"}
{"compound": "ErPdP", "a (Å)": "6.792", "b (Å)": "3.948", "c (Å)": "7.674", "formation energy (kcal/mol)": "-96"}
{"compound": "TmPdP", "a (Å)": "6.770", "b (Å)": "3.937", "c (Å)": "7.660", "formation energy (kcal/mol)": "-95"}
{"compound": "YbPdP", "a (Å)": "6.779", "b (Å)": "3.941", "c (Å)": "7.633", "formation energy (kcal/mol)": "-80"}
{"compound": "LuPdP", "a (Å)": "6.732", "b (Å)": "3.902", "c (Å)": "7.635", "formation energy (kcal/mol)": "-95"}


QPt2Si (Pnma), Q = Gd, Tb, Dy, Ho and Tm (±5 kJ/mol per atom)

| compound | a (Å) | b (Å) | c (Å) | Q–Si distance (Å) | formation energy (kJ/mol) |
| --- | --- | --- | --- | --- | --- |
| GdPt2Si | 7.359 | 6.895 | 5.468 | 2.93 | −437 |
| TbPt2Si | 7.327 | 6.893 | 5.435 | 2.92 | −446 |
| DyPt2Si | 7.295 | 6.894 | 5.418 | 2.91 | −452 |
| HoPt2Si | 7.269 | 6.895 | 5.399 | 2.90 | −454 |
| TmPt2Si | 7.220 | 6.899 | 5.373 | 2.89 | −454 |


APt2Si2 (Fmmm), A = Sm, Tb, Dy, Ho, Er and Tm (±0.05 eV per atom)

- SmPt2Si2: a 5.705 Å, b 6.021 Å, c 9.938 Å, formation energy from the elements -5.19 eV per formula unit
- TbPt2Si2: a 5.638 Å, b 6.044 Å, c 9.871 Å, formation energy from the elements -5.16 eV per formula unit
- DyPt2Si2: a 5.631 Å, b 6.069 Å, c 9.820 Å, formation energy from the elements -5.16 eV per formula unit
- HoPt2Si2: a 5.610 Å, b 6.078 Å, c 9.803 Å, formation energy from the elements -5.12 eV per formula unit
- ErPt2Si2: a 5.588 Å, b 6.103 Å, c 9.771 Å, formation energy from the elements -5.07 eV per formula unit
- TmPt2Si2: a 5.578 Å, b 6.128 Å, c 9.734 Å, formation energy from the elements -4.99 eV per formula unit


EPtF7 (P2_1/c), E = Pr, Sm, Gd, Tb, Dy, Ho, Er and Lu (±0.03 eV/atom)

compound	a (Å)	b (Å)	c (Å)	β (°)	volume per formula unit (Å³)	E–F distance (Å)	formation energy (eV/atom)
PrPtF7	9.079	5.511	12.196	118.4	134.2	2.26	−2.711
SmPtF7	8.948	5.481	12.014	118.2	129.9	2.22	−2.713
GdPtF7	8.868	5.451	11.942	118.0	127.4	2.20	−2.717
TbPtF7	8.827	5.432	11.895	118.0	125.9	2.18	−2.721
DyPtF7	8.790	5.422	11.845	117.9	124.7	2.17	−2.729
HoPtF7	8.763	5.413	11.796	117.9	123.6	2.16	−2.732
ErPtF7	8.730	5.402	11.762	117.8	122.6	2.15	−2.737
LuPtF7	8.618	5.358	11.678	117.5	119.6	2.12	−2.713